# Relaxed crystal structures (calculated, ±0.03 eV per atom)

### BiTeO4
Space group P1 (No. 1), 24 atoms in the conventional cell
Cell: a = 7.242 Å, b = 7.333 Å, c = 9.080 Å, α = 106.69 °, β = 95.96 °, γ = 118.44 °
Bi ×1 at 0.7151 0.7972 0.7556; neighbours 5 O at 2.14–2.52 Å
Bi ×1 at 0.4510 0.4725 0.1222; neighbours 7 O at 2.15–2.84 Å
Bi ×1 at 0.3005 0.9417 0.7963; neighbours 6 O at 2.10–2.58 Å
Bi ×1 at 0.2138 0.2803 0.5117; neighbours 6 O at 2.18–2.83 Å
Te ×1 at 0.0915 0.7623 0.0953; neighbours 4 O at 1.83–2.21 Å
Te ×1 at 0.8040 0.3400 0.6759; neighbours 4 O at 1.85–2.12 Å
Te ×1 at 0.3169 0.7256 0.4073; neighbours 3 O at 1.89–1.91 Å
Te ×1 at 0.7495 0.1912 0.1644; neighbours 3 O at 1.86–1.93 Å
O ×1 at 0.1725 0.1747 0.8234; neighbours 1 O at 1.49 Å, 2 Bi at 2.27–2.73 Å
O ×1 at 0.2941 0.0110 0.0502; neighbours 1 Te at 1.91 Å, 2 Bi at 2.22–2.84 Å
O ×1 at 0.0523 0.3429 0.2046; neighbours 1 Te at 1.86 Å, 1 Bi at 2.84 Å
O ×1 at 0.4820 0.5844 0.3809; neighbours 1 Te at 1.91 Å, 2 Bi at 2.20–2.83 Å
O ×1 at 0.9106 0.3195 0.4987; neighbours 1 Te at 1.85 Å, 1 Bi at 2.34 Å
O ×1 at 0.3658 0.6170 0.7016; neighbours 3 Bi at 2.14–2.57 Å
O ×1 at 0.5607 0.9916 0.5668; neighbours 2 Te at 1.89–2.12 Å
O ×1 at 0.6745 0.0603 0.9360; neighbours 1 Te at 1.91 Å, 2 Bi at 2.31–2.47 Å
O ×1 at 0.3706 0.7750 0.2181; neighbours 2 Te at 1.90–2.15 Å, 1 Bi at 2.50 Å
O ×1 at 0.1116 0.9148 0.3009; neighbours 1 Te at 1.83 Å, 1 Bi at 2.50 Å
O ×1 at 0.7324 0.4434 0.1583; neighbours 1 Te at 1.93 Å, 1 Bi at 2.15 Å
O ×1 at 0.9866 0.6759 0.7690; neighbours 1 Te at 2.00 Å, 2 Bi at 2.10–2.52 Å
O ×1 at 0.5794 0.3956 0.6293; neighbours 1 Te at 1.89 Å, 2 Bi at 2.37–2.45 Å
O ×1 at 0.0878 0.0647 0.6450; neighbours 1 O at 1.49 Å, 2 Bi at 2.18–2.58 Å
O ×1 at 0.6820 0.7912 0.1019; neighbours 1 O at 1.45 Å, 1 Bi at 2.21 Å
O ×1 at 0.7949 0.7476 0.9866; neighbours 1 O at 1.45 Å, 1 Te at 2.21 Å, 1 Bi at 2.29 Å
Volume 97.3 Å³ per formula unit, formation energy -5.62 eV per formula unit

---

### Bi2Te2O7
Space group Pbcn (No. 60), 176 atoms in the conventional cell
Cell: a = 22.779 Å, b = 5.474 Å, c = 21.994 Å
Bi ×8 at 0.3057 0.4791 0.8204; neighbours 7 O at 2.19–2.74 Å
Bi ×8 at 0.9445 0.5364 0.9302; neighbours 7 O at 2.20–2.77 Å
Bi ×8 at 0.3152 0.0215 0.9447; neighbours 6 O at 2.12–2.89 Å
Bi ×8 at 0.1925 0.5098 0.1954; neighbours 6 O at 2.13–2.49 Å
Te ×8 at 0.5679 0.9810 0.6891; neighbours 3 O at 1.86–1.89 Å
Te ×8 at 0.8122 0.0711 0.9336; neighbours 3 O at 1.89 Å
Te ×8 at 0.5635 0.4982 0.0568; neighbours 3 O at 1.89–1.90 Å
Te ×8 at 0.5665 0.5041 0.3045; neighbours 3 O at 1.86–1.88 Å
O ×8 at 0.2671 0.6898 0.6319; neighbours 1 Te at 1.89 Å, 2 Bi at 2.35–2.46 Å
O ×8 at 0.9717 0.2724 0.1477; neighbours 1 Te at 1.86 Å, 1 Bi at 2.77 Å
O ×8 at 0.5330 0.7574 0.0086; neighbours 1 Te at 1.90 Å, 2 Bi at 2.36–2.67 Å
O ×8 at 0.8663 0.8367 0.2768; neighbours 1 Te at 1.88 Å, 2 Bi at 2.32–2.74 Å
O ×8 at 0.8576 0.3607 0.9348; neighbours 1 Te at 1.89 Å, 2 Bi at 2.20–2.89 Å
O ×8 at 0.5347 0.7455 0.8514; neighbours 1 Te at 1.86 Å, 1 Bi at 2.40 Å
O ×8 at 0.7492 0.2079 0.2452; neighbours 4 Bi at 2.13–2.57 Å
O ×8 at 0.3699 0.8347 0.2770; neighbours 1 Te at 1.89 Å, 2 Bi at 2.45–2.48 Å
O ×8 at 0.3878 0.1615 0.3727; neighbours 1 Te at 1.86 Å, 1 Bi at 2.50 Å
O ×8 at 0.7365 0.1823 0.6247; neighbours 3 Bi at 2.12–2.27 Å
O ×8 at 0.3951 0.3072 0.6368; neighbours 1 Te at 1.87 Å, 1 Bi at 2.37 Å
O ×8 at 0.4014 0.3086 0.5055; neighbours 1 Te at 1.90 Å, 1 Bi at 2.28 Å
O ×8 at 0.2648 0.7067 0.5040; neighbours 1 Te at 1.90 Å, 2 Bi at 2.29–2.57 Å
O ×8 at 0.1366 0.1396 0.4236; neighbours 1 Te at 1.89 Å, 2 Bi at 2.21–2.70 Å
Volume 171.4 Å³ per formula unit, formation energy -13.30 eV per formula unit

* * *

# Relaxed crystal structure (±3 kJ/mol per atom)

### BiTeO4
Space group Cc (No. 9), 48 atoms in the conventional cell
Cell: a = 12.720 Å, b = 5.538 Å, c = 10.244 Å, β = 114.33 °
Bi ×4 at 0.7236 0.0405 0.8428; neighbours 6 O at 2.16–2.70 Å
Bi ×4 at 0.4963 0.4691 0.2578; neighbours 8 O at 2.28–2.72 Å
Te ×4 at 0.7685 0.5777 0.6113; neighbours 4 O at 1.88–2.34 Å
Te ×4 at 0.5021 0.0063 0.4974; neighbours 6 O at 1.90–1.99 Å
O ×4 at 0.9028 0.2447 0.8859; neighbours 1 Te at 1.90 Å, 2 Bi at 2.41 Å
O ×4 at 0.6836 0.6015 0.4075; neighbours 1 Te at 1.92 Å, 2 Bi at 2.21–2.36 Å
O ×4 at 0.5741 0.7832 0.1597; neighbours 1 Te at 1.93 Å, 2 Bi at 2.27–2.42 Å
O ×4 at 0.6060 0.1245 0.4199; neighbours 1 Te at 1.92 Å, 2 Bi at 2.16–2.54 Å
O ×4 at 0.6034 0.7599 0.6145; neighbours 2 Te at 1.92–2.34 Å, 2 Bi at 2.70 Å
O ×4 at 0.3919 0.0941 0.0793; neighbours 2 Te at 1.98 Å, 1 Bi at 2.72 Å
O ×4 at 0.4285 0.7838 0.3447; neighbours 1 Te at 1.91 Å, 1 Bi at 2.28 Å
O ×4 at 0.3144 0.6038 0.0975; neighbours 1 Te at 1.88 Å, 2 Bi at 2.34–2.40 Å
Volume 82.2 Å³ per formula unit, formation energy -704 kJ/mol